Relaxed crystal structure (computed, ±0.03 eV/atom)

### LaVO3
Space group P2_1/c (No. 14), 20 atoms in the conventional cell
Cell: a = 7.750 Å, b = 5.537 Å, c = 5.590 Å, β = 90.16 °
La ×4 at 0.7499 0.9920 0.0382; neighbours 12 O at 2.43–3.32 Å
V ×2 at 0.5000 0.0000 0.5000; neighbours 6 O at 1.98–2.04 Å
V ×2 at 0.0000 0.0000 0.5000; neighbours 6 O at 1.98–2.05 Å
O ×4 at 0.2500 0.9271 0.5139; neighbours 2 V at 1.98 Å, 4 La at 2.43–3.14 Å
O ×4 at 0.9612 0.7833 0.7915; neighbours 2 V at 1.98–2.05 Å, 4 La at 2.44–3.32 Å
O ×4 at 0.5391 0.7094 0.2819; neighbours 2 V at 1.98–2.04 Å, 4 La at 2.44–3.31 Å
Volume 60.0 Å³ per formula unit, formation energy -3.272 eV/atom